Relaxed crystal structure (calculated, ±5 kJ/mol per atom)

### MgHfN2
Space group Pnma (No. 62), 16 atoms in the conventional cell
Cell: a = 6.369 Å, b = 4.415 Å, c = 7.381 Å
Hf ×4; neighbours 5 N at 2.07–2.21 Å
Mg ×4; neighbours 5 N at 2.11–2.21 Å
N ×4; neighbours 3 Hf at 2.11–2.21 Å, 2 Mg at 2.18–2.20 Å
N ×4; neighbours 2 Hf at 2.07–2.09 Å, 3 Mg at 2.11–2.21 Å
Volume 51.9 Å³ per formula unit, formation energy -592 kJ/mol

Relaxed crystal structure (±0.03 eV per atom)

### CdFeTiP3O12
Space group R3c (No. 161), 108 atoms in the conventional cell
Cell: a = 8.532 Å, c = 21.302 Å
Ti ×6 at 0.3333 0.6667 0.5198
Cd ×6 at 0.6667 0.3333 0.3353
Fe ×6 at 0.0000 0.0000 0.6464
P ×18 at 0.3752 0.0404 0.5825
O ×18 at 0.5270 0.8625 0.3572
O ×18 at 0.3598 0.8526 0.5854
O ×18 at 0.1865 0.0181 0.5824
O ×18 at 0.3254 0.4748 0.4754
Volume 223.8 Å³ per formula unit, formation energy −44.58 eV per formula unit